# Relaxed crystal structures (calculated, ±5 kJ/mol per atom)

### LiTi2P3O12
Space group P-1 (No. 2), 36 atoms in the conventional cell
Cell: a = 7.624 Å, b = 7.937 Å, c = 8.908 Å, α = 107.65 °, β = 91.01 °, γ = 108.46 °
Li ×2 at 0.7286 0.8443 0.7810
Ti ×2 at 0.1236 0.4683 0.8468
Ti ×2 at 0.3096 0.9497 0.4373
P ×2 at 0.7734 0.4922 0.8085
P ×2 at 0.1109 0.0395 0.6678
P ×2 at 0.7258 0.1984 0.3194
O ×2 at 0.1832 0.2569 0.7599
O ×2 at 0.4740 0.8512 0.7787
O ×2 at 0.9369 0.6049 0.9499
O ×2 at 0.1811 0.9488 0.7915
O ×2 at 0.6598 0.3661 0.0229
O ×2 at 0.1522 0.6682 0.2767
O ×2 at 0.5981 0.4190 0.8959
O ×2 at 0.4762 0.1532 0.5541
O ×2 at 0.8977 0.9756 0.6633
O ×2 at 0.7281 0.5996 0.7154
O ×2 at 0.3954 0.9703 0.2275
O ×2 at 0.1765 0.6123 0.7107
Volume 241.7 Å³ per formula unit, formation energy -3600 kJ/mol

### V2Cu3Sb4
Space group P6_3/mmc (No. 194), 18 atoms in the conventional cell
Cell: a = 8.471 Å, c = 5.276 Å
V ×2 at 0.3333 0.6667 0.7500
V ×2 at 0.0000 0.0000 0.0000
Cu ×6 at 0.5000 0.5000 0.0000
Sb ×6 at 0.1562 0.8438 0.7500
Sb ×2 at 0.3333 0.6667 0.2500
Volume 164.0 Å³ per formula unit, formation energy -129 kJ/mol

### Ba5Co5O14
Space group P-3m1 (No. 164), 24 atoms in the conventional cell
Cell: a = 5.629 Å, c = 11.820 Å
Ba ×2 at 0.6667 0.3333 0.5828
Ba ×2 at 0.6667 0.3333 0.2282
Ba ×1 at 0.0000 0.0000 0.0000
Co ×2 at 0.6667 0.3333 0.8615
Co ×2 at 0.0000 0.0000 0.7080
Co ×1 at 0.0000 0.0000 0.5000
O ×6 at 0.8530 0.1470 0.3976
O ×6 at 0.8386 0.1614 0.8023
O ×2 at 0.3333 0.6667 0.9916
Volume 324.3 Å³ per formula unit, formation energy -4733 kJ/mol